Crystal structure (computed, ±0.7 kcal/mol per atom)

NaMnSi2O6
Space group C2/c (No. 15), 40 atoms in the conventional cell
Cell: a = 9.477 Å, b = 8.579 Å, c = 5.340 Å, β = 105.24 °
Na ×4 at 0.5000 0.2017 0.7500; neighbours 8 O at 2.31–2.77 Å
Mn ×4 at 0.5000 0.5934 0.7500; neighbours 6 O at 1.90–2.19 Å
Si ×8 at 0.7058 0.9112 0.7537; neighbours 4 O at 1.60–1.65 Å
O ×8 at 0.6435 0.9916 0.9812; neighbours 2 Si at 1.64 Å, 2 Na at 2.40–2.77 Å
O ×8 at 0.6390 0.7397 0.6959; neighbours 1 Si at 1.60 Å, 1 Mn at 1.90 Å, 1 Na at 2.45 Å
O ×8 at 0.8826 0.0765 0.3385; neighbours 1 Si at 1.62 Å, 2 Mn at 1.97–2.19 Å, 1 Na at 2.31 Å
Volume 104.7 Å³ per formula unit, formation energy -641 kcal/mol

---

Crystal structure (±0.05 eV/atom)

Sm3ZrSb5
Space group P6_3/mcm (No. 193), 18 atoms in the conventional cell
Cell: a = 9.323 Å, c = 6.205 Å
Sm ×6 at 0.0000 0.3830 0.7500; neighbours 9 Sb at 3.17–3.29 Å, 6 Sm at 3.79–4.73 Å, 2 Zr at 3.89 Å
Zr ×2 at 0.0000 0.0000 0.5000; neighbours 6 Sb at 2.93 Å, 2 Zr at 3.10 Å, 6 Sm at 3.89 Å
Sb ×6 at 0.0000 0.7336 0.7500; neighbours 2 Zr at 2.93 Å, 5 Sm at 3.17–3.29 Å
Sb ×4 at 0.6667 0.3333 0.5000; neighbours 2 Sb at 3.10 Å, 6 Sm at 3.29 Å
Volume 233.5 Å³ per formula unit, formation energy -1.141 eV/atom
Same arrangement of atoms: U3TiSb5, MgLa3Bi5